## Reactions of solids, 0 K (calculated, from a machine-learned potential)

Li2O + 3 Bi2O3 -> 2 LiBi3O5   0.59 ± 0.3 eV
5 Sb2O3 + 3 Eu2O3 -> 2 Eu3Sb5O12   -3.53 ± 0.7 eV
3 WO3 + Nd2O3 -> Nd2W3O12   -2.17 ± 0.3 eV
P2O5 + 2 ThO2 -> Th2P2O9   -2.51 ± 0.2 eV
K2O + 4 SiO2 -> K2Si4O9   -3.28 ± 0.2 eV
TiO2 + Ce2O3 -> Ce2TiO5   -0.96 ± 0.13 eV

2 Zn3N2 + Mg3N2 → 3 MgZn2N2   14 ± 50 kJ/mol
2 CuO + Lu2O3 → Cu2Lu2O5   8 ± 14 kJ/mol
3 SnO2 + Rb2O → Rb2Sn3O7   -218 ± 19 kJ/mol
2 Na2Se + GeSe2 → Na4GeSe4   -90 ± 30 kJ/mol
CdS + 2 Er2S3 → CdEr4S7   30 ± 30 kJ/mol
BaF2 + MnF2 → BaMnF4   0 ± 4 kJ/mol
2 MoO3 + 3 Bi2O3 → Bi6Mo2O15   -172 ± 40 kJ/mol
2 KF + CrF3 → K2CrF5   -109 ± 6 kJ/mol

Si3N4 + 4 Ca3N2 -> 3 Ca4SiN4   -556 ± 90 kJ/mol
Ga2O3 + 3 Gd2O3 -> 2 Gd3GaO6   -76 ± 30 kJ/mol
CoS + 2 ZnS -> Zn2CoS3   3 ± 13 kJ/mol
UO3 + 2 SeO2 -> USe2O7   -67 ± 30 kJ/mol